Numbers of Te neighbours of Au, 34 sites with Te alone (computed, machine-learned potential)

- 6: share 91%
- 5: share 6%
- 4: share 3%

Crystal structures of Na5AuH36Te2O28 (±7 meV/atom)

1) P1, 732.6 Å³ per formula unit, energy above the lowest 158 meV/atom
   Na: 5 to 6 O at 2.30–2.99 Å
   Te: 3 to 4 O at 1.83–2.08 Å
   H: 1 O at 0.96–1.06 Å
   Au: 4 O at 1.91–1.99 Å
   O: 0 to 2 H at 0.96–1.06 Å, 0 to 3 Na at 2.30–2.99 Å, 0 to 1 Te at 1.83–2.08 Å, 0 to 1 Au at 1.91–1.99 Å

2) P-1, 642.3 Å³ per formula unit, energy above the lowest 0 meV/atom
   Na: 6 O at 2.28–2.54 Å
   Te: 6 O at 1.84–2.01 Å
   H: 1 O at 0.96–0.99 Å
   Au: 4 O at 1.98 Å
   O: 0 to 2 H at 0.96–0.99 Å, 0 to 1 Te at 1.84–2.01 Å, 0 to 2 Na at 2.28–2.54 Å, 0 to 1 Au at 1.98 Å